TcC4NO4 polymorphs (calculated, ±1.5 kcal/mol)

a) P2_1, 115.3 Å³ per formula unit, energy above the lowest 17.2 kcal/mol
   Tc: 5 O at 1.68–2.22 Å, 0 to 1 N at 2.37 Å
   C: 0 to 1 O at 1.19–1.36 Å, 0 to 1 N at 1.35–1.51 Å, 1 to 2 C at 1.38–1.54 Å
   N: 2 to 3 C at 1.35–1.51 Å, 0 to 1 Tc at 2.37 Å
   O: 0 to 1 C at 1.19–1.36 Å, 1 to 2 Tc at 1.68–2.22 Å
b) P2_1, 123.1 Å³ per formula unit, energy above the lowest 0.0 kcal/mol
   Tc: 5 O at 1.68–2.22 Å, 0 to 1 N at 2.13 Å
   C: 0 to 1 N at 1.26–1.48 Å, 1 to 2 C at 1.38–1.55 Å, 0 to 1 O at 1.24–1.34 Å
   N: 2 C at 1.26–1.48 Å, 0 to 1 Tc at 2.13 Å
   O: 0 to 1 C at 1.24–1.34 Å, 1 to 2 Tc at 1.68–2.22 Å
c) P1, 140.6 Å³ per formula unit, energy above the lowest 12.8 kcal/mol
   Tc: 5 O at 1.66–2.32 Å, 0 to 1 N at 2.01–2.27 Å
   C: 1 to 3 C at 1.24–1.43 Å, 0 to 1 N at 1.16–1.28 Å, 0 to 1 O at 1.15–1.32 Å
   N: 1 to 2 C at 1.16–1.28 Å, 0 to 1 Tc at 2.01–2.27 Å
   O: 0 to 2 Tc at 1.66–2.32 Å, 0 to 1 C at 1.15–1.32 Å

---

TcI6O2 polymorphs (±6 kJ/mol)

A) Cc, 285.1 Å³ per formula unit, energy above the lowest 15.5 kJ/mol; a = 10.715 Å, b = 13.196 Å, c = 8.146 Å, β = 98.1 °
   Tc: 4 I at 2.53–2.74 Å
   I: 0 to 1 Tc at 2.53–2.74 Å, 0 to 1 I at 3.02–3.22 Å, 0 to 1 O at 2.01–2.08 Å
   O: 2 I at 2.01–2.08 Å
B) Pc, 291.7 Å³ per formula unit, energy above the lowest 0.0 kJ/mol; a = 7.126 Å, b = 9.035 Å, c = 10.975 Å, β = 124.3 °
   Tc: 6 I at 2.61–2.76 Å
   I: 1 Tc at 2.61–2.76 Å, 0 to 1 I at 3.00 Å, 0 to 2 O at 1.80–2.06 Å
   O: 1 to 2 I at 1.80–2.06 Å
C) P1, 282.9 Å³ per formula unit, energy above the lowest 2.2 kJ/mol; a = 7.315 Å, b = 8.749 Å, c = 8.956 Å, α = 82.2 °, β = 85.0 °, γ = 89.1 °
   Tc: 5 to 6 I at 2.51–2.76 Å
   I: 0 to 1 Tc at 2.51–2.76 Å, 0 to 2 I at 3.04–3.30 Å, 0 to 2 O at 1.82–2.10 Å
   O: 1 to 2 I at 1.82–2.10 Å

---

TcN polymorphs (±1.3 kJ/mol)

1) R3m, 21.9 Å³ per formula unit, energy above the lowest 11.5 kJ/mol
   Tc: 4 N at 1.96–2.00 Å
   N: 4 Tc at 1.96–2.00 Å
2) Cm, 19.9 Å³ per formula unit, energy above the lowest 40.9 kJ/mol
   Tc: 5 N at 2.04–2.19 Å, 2 Tc at 2.71 Å
   N: 5 Tc at 2.04–2.19 Å
3) Pm-3m, 21.5 Å³ per formula unit, energy above the lowest 0.0 kJ/mol
   Tc: 4 N at 2.01 Å
   N: 4 Tc at 2.01 Å
4) P6_3mc, 19.2 Å³ per formula unit, energy above the lowest 7.3 kJ/mol
   Tc: 6 N at 2.07–2.22 Å
   N: 6 Tc at 2.07–2.22 Å

---

TcO2 polymorphs (±1.9 kJ/mol)

1) P2_1/c, 31.4 Å³ per formula unit, energy above the lowest 0.0 kJ/mol
   Tc: 6 O at 1.94–2.01 Å, 1 Tc at 2.56 Å
   O: 3 Tc at 1.94–1.97 Å
   O: 3 Tc at 1.99–2.01 Å

2) P4_2/mnm, 31.5 Å³ per formula unit, energy above the lowest 15.6 kJ/mol
   Tc: 6 O at 1.94–1.99 Å
   O: 3 Tc at 1.94–1.99 Å

---

TcPdAl2 polymorphs (±0.6 kcal/mol)

a) Fm-3m, 54.8 Å³ per formula unit, energy above the lowest 0.0 kcal/mol
   Al: 4 Pd at 2.61 Å, 4 Tc at 2.61 Å, 6 Al at 3.01 Å
   Tc: 8 Al at 2.61 Å, 6 Pd at 3.01 Å
   Pd: 8 Al at 2.61 Å, 6 Tc at 3.01 Å
b) Imm2, 57.4 Å³ per formula unit, energy above the lowest 14.8 kcal/mol
   Al: 3 Tc at 2.59–2.63 Å, 3 Pd at 2.60–2.63 Å, 6 Al at 2.80–2.90 Å
   Tc: 6 Al at 2.59–2.63 Å, 2 Tc at 2.80 Å, 4 Pd at 2.90 Å
   Pd: 6 Al at 2.60–2.63 Å, 2 Pd at 2.80 Å, 4 Tc at 2.90 Å

---

TcPt polymorphs (±0.3 kcal/mol)

A) P-6m2, 28.9 Å³ per formula unit, relative energy 0.0 kcal/mol; a = 2.746 Å, c = 4.429 Å
   Tc (0.333, 0.667, 0.500): 6 Pt at 2.72 Å, 6 Tc at 2.75 Å
   Pt (0.667, 0.333, 0.000): 6 Tc at 2.72 Å, 6 Pt at 2.75 Å

B) R-3m, 28.9 Å³ per formula unit, relative energy 0.9 kcal/mol; a = 2.726 Å, c = 13.496 Å
   Tc (0.000, 0.000, 0.500): 6 Tc at 2.73 Å, 6 Pt at 2.75 Å
   Pt (0.333, 0.667, 0.667): 6 Pt at 2.73 Å, 6 Tc at 2.75 Å